Crystal structures (computed, ±5 kJ/mol per atom)

### Sm2FeGe4
Space group Amm2 (No. 38), 14 atoms in the conventional cell
Cell: a = 4.124 Å, b = 4.223 Å, c = 15.806 Å
Sm ×2 at 0.0000 0.5000 0.3963; neighbours 10 Ge at 3.01–3.17 Å, 1 Fe at 3.22 Å, 6 Sm at 3.86–4.22 Å
Sm ×2 at 0.5000 0.0000 0.1031; neighbours 10 Ge at 3.09–3.32 Å, 4 Fe at 3.27 Å, 6 Sm at 3.86–4.22 Å
Fe ×2 at 0.0000 0.5000 0.1927; neighbours 5 Ge at 2.30–2.35 Å, 5 Sm at 3.22–3.27 Å
Ge ×2 at 0.0000 0.5000 0.0455; neighbours 1 Fe at 2.33 Å, 2 Ge at 2.64 Å, 6 Sm at 3.09–3.17 Å
Ge ×2 at 0.5000 0.0000 0.4408; neighbours 2 Ge at 2.64 Å, 6 Sm at 3.03–3.32 Å
Ge ×2 at 0.0000 0.0000 0.2580; neighbours 2 Fe at 2.35 Å, 4 Sm at 3.04–3.20 Å
Ge ×2 at 0.5000 0.5000 0.2578; neighbours 2 Fe at 2.30 Å, 4 Sm at 3.01–3.23 Å
Volume 137.6 Å³ per formula unit, formation energy -443 kJ/mol

### TbFe6Sn4Ge2
Space group P6/mmm (No. 191), 13 atoms in the conventional cell
Cell: a = 5.280 Å, c = 8.664 Å
Tb ×1 at 0.0000 0.0000 0.0000; neighbours 2 Sn at 2.92 Å, 6 Ge at 3.05 Å, 12 Fe at 3.33 Å
Fe ×6 at 0.5000 0.0000 0.2337; neighbours 2 Ge at 2.53 Å, 4 Fe at 2.64 Å, 4 Sn at 2.77–2.79 Å, 2 Tb at 3.33 Å
Sn ×2 at 0.3333 0.6667 0.5000; neighbours 6 Fe at 2.77 Å, 9 Sn at 3.05–3.36 Å
Sn ×2 at 0.0000 0.0000 0.3367; neighbours 6 Fe at 2.79 Å, 7 Sn at 2.83–3.36 Å, 1 Tb at 2.92 Å
Ge ×2 at 0.3333 0.6667 0.0000; neighbours 6 Fe at 2.53 Å, 3 Tb at 3.05 Å
Volume 209.2 Å³ per formula unit, formation energy -282 kJ/mol

### TaFe2Ge
Space group Fm-3m (No. 225), 16 atoms in the conventional cell
Cell: a = 5.906 Å
Ta ×4 at 0.0000 0.5000 0.0000; neighbours 8 Fe at 2.56 Å, 6 Ge at 2.95 Å, 12 Ta at 4.18 Å
Fe ×8 at 0.2500 0.7500 0.7500; neighbours 4 Ge at 2.56 Å, 4 Ta at 2.56 Å, 6 Fe at 2.95 Å
Ge ×4 at 0.5000 0.0000 0.5000; neighbours 8 Fe at 2.56 Å, 6 Ta at 2.95 Å
Volume 51.5 Å³ per formula unit, formation energy -84 kJ/mol